Crystal structures (computed, from a machine-learned potential, ±0.05 eV per atom)

ZnNi4O8
Space group R-3m (No. 166), 39 atoms in the conventional cell
Cell: a = 5.656 Å, c = 14.725 Å
Zn ×3 at 0.3333 0.6667 0.1667; neighbours 6 O at 2.10 Å
Ni ×9 at 0.5000 0.5000 0.0000; neighbours 6 O at 1.87–1.89 Å
Ni ×3 at 0.6667 0.3333 0.3333; neighbours 6 O at 2.02 Å
O ×6 at 0.0000 0.0000 0.2685; neighbours 3 Ni at 1.89 Å
O ×18 at 0.4880 0.5120 0.2654; neighbours 3 Ni at 1.87–2.02 Å, 1 Zn at 2.10 Å
Volume 136.0 Å³ per formula unit, formation energy -13.55 eV per formula unit

YbRh2Bi
Space group Fm-3m (No. 225), 16 atoms in the conventional cell
Cell: a = 6.614 Å
Yb ×4 at 0.0000 0.5000 0.5000; neighbours 8 Rh at 2.86 Å, 6 Bi at 3.31 Å
Bi ×4 at 0.5000 0.0000 0.0000; neighbours 8 Rh at 2.86 Å, 6 Yb at 3.31 Å
Rh ×8 at 0.2500 0.2500 0.2500; neighbours 4 Bi at 2.86 Å, 4 Yb at 2.86 Å, 6 Rh at 3.31 Å
Volume 72.3 Å³ per formula unit, formation energy -1.76 eV per formula unit

Mg14BiVO16
Space group Pm (No. 6), 32 atoms in the conventional cell
Cell: a = 9.343 Å, b = 4.127 Å, c = 9.570 Å, β = 97.78 °
Mg ×1 at 0.0381 0.0000 0.4290; neighbours 5 O at 1.98–2.06 Å
Mg ×1 at 0.4172 0.0000 0.5376; neighbours 5 O at 1.97–2.07 Å
Mg ×1 at 0.7482 0.5000 0.0803; neighbours 5 O at 1.99–2.29 Å
Mg ×1 at 0.2036 0.5000 0.9860; neighbours 5 O at 1.98–2.18 Å
Mg ×1 at 0.8294 0.5000 0.4480; neighbours 5 O at 1.98–2.06 Å
Mg ×1 at 0.2112 0.5000 0.5847; neighbours 5 O at 2.02–2.06 Å
Mg ×1 at 0.9370 0.5000 0.8115; neighbours 5 O at 1.95–2.12 Å
Mg ×1 at 0.5866 0.5000 0.6953; neighbours 5 O at 2.01–2.07 Å
Mg ×1 at 0.0952 0.5000 0.2404; neighbours 5 O at 1.94–2.10 Å
Mg ×1 at 0.4733 0.5000 0.3347; neighbours 5 O at 2.03–2.06 Å
Mg ×1 at 0.7849 0.0000 0.6487; neighbours 5 O at 1.93–2.06 Å
Mg ×1 at 0.1557 0.0000 0.7784; neighbours 5 O at 2.00–2.14 Å
Mg ×1 at 0.6780 0.0000 0.2750; neighbours 5 O at 2.04–2.10 Å
Mg ×1 at 0.2998 0.0000 0.1904; neighbours 5 O at 1.99–2.06 Å
V ×1 at 0.9789 0.0000 0.0377; neighbours 6 O at 1.89–2.16 Å
Bi ×1 at 0.4893 0.0000 0.9248; neighbours 4 O at 2.35–2.87 Å
O ×1 at 0.9380 0.0000 0.8237; neighbours 1 V at 2.03 Å, 4 Mg at 2.05–2.14 Å
O ×1 at 0.5863 0.0000 0.6853; neighbours 4 Mg at 1.93–2.07 Å, 1 Bi at 2.58 Å
O ×1 at 0.0929 0.0000 0.2350; neighbours 4 Mg at 1.99–2.06 Å, 1 V at 2.04 Å
O ×1 at 0.4727 0.0000 0.3371; neighbours 5 Mg at 1.99–2.08 Å
O ×1 at 0.7900 0.5000 0.6466; neighbours 5 Mg at 1.95–2.06 Å
O ×1 at 0.1462 0.5000 0.7787; neighbours 5 Mg at 1.98–2.07 Å
O ×1 at 0.6767 0.5000 0.2738; neighbours 5 Mg at 2.04–2.06 Å
O ×1 at 0.2960 0.5000 0.1862; neighbours 5 Mg at 1.99–2.06 Å
O ×1 at 0.9824 0.5000 0.0348; neighbours 2 V at 2.06 Å, 4 Mg at 2.10–2.29 Å
O ×1 at 0.6047 0.5000 0.9065; neighbours 2 Mg at 1.99–2.01 Å, 2 Bi at 2.35 Å
O ×1 at 0.0404 0.5000 0.4287; neighbours 5 Mg at 1.94–2.06 Å
O ×1 at 0.4148 0.5000 0.5346; neighbours 5 Mg at 2.02–2.07 Å
O ×1 at 0.7980 0.0000 0.1048; neighbours 1 V at 1.89 Å, 3 Mg at 2.10–2.12 Å
O ×1 at 0.1984 0.0000 0.9905; neighbours 4 Mg at 2.02–2.06 Å, 1 V at 2.16 Å, 1 Bi at 2.87 Å
O ×1 at 0.8295 0.0000 0.4494; neighbours 5 Mg at 1.98–2.06 Å
O ×1 at 0.2068 0.0000 0.5816; neighbours 5 Mg at 2.00–2.07 Å
Volume 365.6 Å³ per formula unit, formation energy -89.10 eV per formula unit

CaY2O4
Space group Pnma (No. 62), 28 atoms in the conventional cell
Cell: a = 9.751 Å, b = 3.359 Å, c = 11.687 Å
Ca ×4 at 0.7468 0.7500 0.1471; neighbours 8 O at 2.48–3.00 Å
Y ×4 at 0.5723 0.7500 0.8867; neighbours 6 O at 2.17–2.35 Å
Y ×4 at 0.5853 0.7500 0.3882; neighbours 7 O at 2.21–3.10 Å
O ×4 at 0.4958 0.2500 0.7885; neighbours 3 Y at 2.17–2.21 Å, 2 Ca at 2.48–3.00 Å
O ×4 at 0.5745 0.7500 0.5826; neighbours 3 Y at 2.27–2.32 Å, 2 Ca at 2.54 Å
O ×4 at 0.6369 0.2500 0.0166; neighbours 4 Y at 2.33–3.10 Å, 2 Ca at 2.51 Å
O ×4 at 0.7185 0.2500 0.3133; neighbours 3 Y at 2.21–2.30 Å, 2 Ca at 2.58 Å
Volume 95.7 Å³ per formula unit, formation energy -26.13 eV per formula unit

PrEuFeNbO6
Space group F-43m (No. 216), 40 atoms in the conventional cell
Cell: a = 7.925 Å
Pr ×4 at 0.5000 0.5000 0.0000; neighbours 12 O at 2.80 Å
Eu ×4 at 0.5000 0.0000 0.0000; neighbours 12 O at 2.80 Å
Nb ×4 at 0.7500 0.7500 0.7500; neighbours 6 O at 1.96 Å
Fe ×4 at 0.2500 0.2500 0.2500; neighbours 6 O at 2.01 Å
O ×24 at 0.5033 0.7500 0.7500; neighbours 1 Nb at 1.96 Å, 1 Fe at 2.01 Å, 2 Eu at 2.80 Å, 2 Pr at 2.80 Å
Volume 124.4 Å³ per formula unit, formation energy -28.94 eV per formula unit

YCl3O12
Space group P6_3/m (No. 176), 32 atoms in the conventional cell
Cell: a = 9.337 Å, c = 5.547 Å
Y ×2 at 0.3333 0.6667 0.7500; neighbours 9 O at 2.32–2.51 Å
Cl ×6 at 0.3920 0.2985 0.7500; neighbours 4 O at 1.40–1.45 Å
O ×12 at 0.4991 0.3534 0.5405; neighbours 1 Cl at 1.45 Å, 1 Y at 2.32 Å
O ×6 at 0.2876 0.1264 0.7500; neighbours 1 Cl at 1.40 Å
O ×6 at 0.0835 0.7009 0.7500; neighbours 1 Cl at 1.43 Å, 1 Y at 2.51 Å
Volume 209.4 Å³ per formula unit, formation energy -9.80 eV per formula unit